# Reactions of AgF with fluorides of the pnictogens (calculated, machine-learned potential, ±0.06 eV)

- P: reaction PF5 + AgF → AgPF6, reaction energy per formula unit formed -0.51 eV, change in volume 24.3 %
- As: reaction AsF5 + AgF → AgAsF6, reaction energy per formula unit formed -1.01 eV, change in volume 26.6 %
- Sb: reaction SbF5 + AgF → AgSbF6, reaction energy per formula unit formed -1.34 eV, change in volume 2.9 %